Relaxed crystal structure (calculated, ±3 kJ/mol per atom)

Li8TiS6
Space group P6_3cm (No. 185), 30 atoms in the conventional cell
Cell: a = 6.826 Å, c = 13.273 Å
Li ×6 at 0.6802 0.6802 0.2658; neighbours 4 S at 2.42–2.51 Å
Li ×6 at 0.6220 0.6220 0.6311; neighbours 4 S at 2.42–2.64 Å
Li ×4 at 0.6667 0.3333 0.9011; neighbours 4 S at 2.43–2.46 Å
Ti ×2 at 0.0000 0.0000 0.4984; neighbours 4 S at 2.24–2.30 Å
S ×6 at 0.6849 0.6849 0.4503; neighbours 1 Ti at 2.24 Å, 4 Li at 2.43–2.45 Å
S ×4 at 0.6667 0.3333 0.7160; neighbours 7 Li at 2.42–2.46 Å
S ×2 at 0.0000 0.0000 0.6716; neighbours 1 Ti at 2.30 Å, 6 Li at 2.51–2.64 Å
Volume 267.8 Å³ per formula unit, formation energy -2172 kJ/mol


Relaxed crystal structures (±0.05 eV/atom)

Ce3Pd20P6
Space group Fm-3m (No. 225), 116 atoms in the conventional cell
Cell: a = 12.192 Å
Ce ×8 at 0.7500 0.7500 0.2500
Ce ×4 at 0.5000 0.5000 0.0000
P ×24 at 0.7629 0.0000 0.5000
Pd ×32 at 0.8855 0.8855 0.3855
Pd ×48 at 0.0000 0.6736 0.6736
Volume 453.1 Å³ per formula unit, formation energy −0.763 eV/atom
Same arrangement of atoms: Sm3Pd20Si6, Er3Pd20P6, Ho3Pd20P6, Ce3Pd20Si6

---

Pr2Cu2In
Space group P4/mbm (No. 127), 10 atoms in the conventional cell
Cell: a = 7.656 Å, c = 3.863 Å
Pr ×4 at 0.6773 0.1773 0.5000
In ×2 at 0.5000 0.5000 0.0000
Cu ×4 at 0.1181 0.6181 0.0000
Volume 113.2 Å³ per formula unit, formation energy −0.397 eV/atom
Same arrangement of atoms: Pr2Ni2Cd, Ho2Cu2Cd, MgTm2Ni2, Y2Cu2Cd

---

Ag5SiClO4
Space group P2_1/c (No. 14), 176 atoms in the conventional cell
Cell: a = 12.782 Å, b = 19.039 Å, c = 12.722 Å, β = 118.49 °
Si ×4 at 0.5805 0.6093 0.6777
Si ×4 at 0.9298 0.1001 0.3134
Si ×4 at 0.6748 0.1004 0.5617
Si ×4 at 0.1721 0.3940 0.5674
Ag ×4 at 0.9257 0.7516 0.5848
Ag ×4 at 0.3407 0.2930 0.5096
Ag ×4 at 0.6991 0.3893 0.5455
Ag ×4 at 0.9419 0.4616 0.0561
Ag ×4 at 0.9385 0.4614 0.5557
Ag ×4 at 0.5789 0.5299 0.4557
Ag ×4 at 0.4402 0.7458 0.0773
Ag ×4 at 0.1913 0.0566 0.3288
Ag ×4 at 0.4108 0.4465 0.0485
Ag ×4 at 0.8106 0.9522 0.1839
Ag ×4 at 0.2463 0.2541 0.2051
Ag ×4 at 0.4553 0.6945 0.8096
Ag ×4 at 0.8217 0.1937 0.4546
Ag ×4 at 0.9402 0.3996 0.2946
Ag ×4 at 0.8114 0.9008 0.4453
Ag ×4 at 0.3071 0.5341 0.7033
Ag ×4 at 0.0076 0.6998 0.3567
Ag ×4 at 0.7977 0.2445 0.7234
Ag ×4 at 0.4401 0.3957 0.7912
Ag ×4 at 0.6569 0.4456 0.7697
Cl ×4 at 0.8064 0.1777 0.9032
Cl ×4 at 0.0642 0.1775 0.6674
Cl ×4 at 0.4199 0.6742 0.3263
Cl ×4 at 0.3330 0.3273 0.9287
O ×4 at 0.5980 0.4371 0.9319
O ×4 at 0.6448 0.6091 0.5926
O ×4 at 0.3968 0.9041 0.3607
O ×4 at 0.3400 0.0620 0.7034
O ×4 at 0.8566 0.3522 0.6932
O ×4 at 0.0949 0.1016 0.1391
O ×4 at 0.5519 0.0742 0.8872
O ×4 at 0.2928 0.1522 0.1439
O ×4 at 0.8015 0.0591 0.6345
O ×4 at 0.0419 0.9777 0.7212
O ×4 at 0.9421 0.8601 0.6091
O ×4 at 0.2107 0.4726 0.5458
O ×4 at 0.9039 0.8565 0.0625
O ×4 at 0.7012 0.3169 0.0461
O ×4 at 0.8559 0.0932 0.3876
O ×4 at 0.5706 0.6906 0.7135
Volume 170.1 Å³ per formula unit, formation energy −1.058 eV/atom

---

H2Si2O3
Space group P1 (No. 1), 70 atoms in the conventional cell
Cell: a = 8.758 Å, b = 10.705 Å, c = 11.810 Å, α = 87.49 °, β = 68.97 °, γ = 67.84 °
Si: neighbours 1 to 3 O at 1.58–1.96 Å, 0 to 3 Si at 2.24–2.49 Å, 0 to 1 H at 1.45 Å
H: neighbours 0 to 1 O at 0.96–1.05 Å, 0 to 1 Si at 1.45 Å
O: neighbours 0 to 2 H at 0.96–1.05 Å, 1 to 2 Si at 1.58–1.96 Å
Volume 95.2 Å³ per formula unit, formation energy −1.548 eV/atom

---

CdCuF4
Space group I4/mcm (No. 140), 24 atoms in the conventional cell
Cell: a = 5.293 Å, c = 10.246 Å
Cd ×4 at 0.0000 0.0000 0.2500
Cu ×4 at 0.5000 0.0000 0.5000
F ×16 at 0.3168 0.8168 0.1276
Volume 71.8 Å³ per formula unit, formation energy −2.161 eV/atom
Same arrangement of atoms: CaCuF4, PdPbF4, NaBrF4, LiAgF4

---

NaLiGe4O9
Space group Pca2_1 (No. 29), 60 atoms in the conventional cell
Cell: a = 15.871 Å, b = 4.653 Å, c = 9.290 Å
Na ×4 at 0.5454 0.5238 0.9811
Li ×4 at 0.7630 0.4634 0.2648
Ge ×4 at 0.0954 0.0074 0.2905
Ge ×4 at 0.1552 0.5018 0.4996
Ge ×4 at 0.0980 0.9912 0.7081
Ge ×4 at 0.7937 0.9999 0.5009
O ×4 at 0.1640 0.7352 0.3378
O ×4 at 0.2376 0.7354 0.5881
O ×4 at 0.8689 0.8543 0.6227
O ×4 at 0.0715 0.7284 0.5844
O ×4 at 0.4967 0.1580 0.2617
O ×4 at 0.6428 0.1708 0.8658
O ×4 at 0.4269 0.2770 0.9135
O ×4 at 0.2585 0.2784 0.9165
O ×4 at 0.3369 0.2748 0.1635
Volume 171.5 Å³ per formula unit, formation energy −2.090 eV/atom